## Solid-state reactions, energies at 0 K (computed)

3 CaS + 2 ScF3 → 3 CaF2 + Sc2S3   -0.37 ± 0.3 eV
2 CdF2 + ZrCl4 → 2 CdCl2 + ZrF4   -3.19 ± 0.08 eV
Li2O + Cs2Se → Li2Se + Cs2O   2.23 ± 0.18 eV

## CaR4S8 (R-3m), R = Ti, Cr, Mn, Fe, Co and Ni (±0.03 eV/atom)

compound  a (Å)  c (Å)   volume per formula unit (Å³)  formation energy (eV/atom)
CaTi4S8   7.196  17.065  255.1                         −1.580
CaCr4S8   7.194  16.688  249.3                         −0.941
CaMn4S8   7.128  18.201  266.9                         −0.899
CaFe4S8   6.872  16.951  231.1                         −0.561
CaCo4S8   6.926  16.245  224.9                         −0.603
CaNi4S8   6.969  16.904  237.0                         −0.511

## Solid-state reactions, energies at 0 K

2 CaS + HfCl4 = 2 CaCl2 + HfS2
Formation energies (kJ/mol): CaS -475.2; HfCl4 -1003.1; CaCl2 -800.9; HfS2 -515.1.
ΔE = 2×(-800.9) + 1×(-515.1) − 2×(-475.2) − 1×(-1003.1) ≈ -163 ± 20 kJ/mol

3 RbF + LuCl3 = 3 RbCl + LuF3
Formation energies (kJ/mol): RbF -557.6; LuCl3 -953.2; RbCl -436.0; LuF3 -1683.2.
ΔE = 3×(-436.0) + 1×(-1683.2) − 3×(-557.6) − 1×(-953.2) ≈ -365 ± 7 kJ/mol